Crystal structure (calculated, ±1.2 kcal/mol per atom)

### KH2PSO3
Space group Cm (No. 8), 16 atoms in the conventional cell
Cell: a = 6.492 Å, b = 6.301 Å, c = 5.841 Å, β = 109.75 °
K ×2; neighbours 5 O at 2.75–3.00 Å, 4 S at 3.31–3.46 Å
P ×2; neighbours 3 O at 1.52–1.58 Å, 1 S at 1.97 Å
H ×4; neighbours 1 O at 1.01 Å
S ×2; neighbours 1 P at 1.97 Å, 4 K at 3.31–3.46 Å
O ×2; neighbours 1 P at 1.52 Å, 1 K at 2.75 Å
O ×4; neighbours 1 H at 1.01 Å, 1 P at 1.58 Å, 2 K at 2.88–3.00 Å
Volume 112.4 Å³ per formula unit, formation energy -313 kcal/mol